## Coordination of Gd by O alone, 970 crystal sites (calculated, machine-learned potential)

neighbours  share
8           39%
6           21%
7           18%
9           12%
12          4%
10          4%
other       2%

* * *

## Crystal structures (±0.03 eV per atom)

Gd2O3
Space group P-3m1 (No. 164), 5 atoms in the conventional cell
Cell: a = 3.717 Å, c = 5.834 Å
Gd ×2; neighbours 7 O at 2.23–2.58 Å
O ×1; neighbours 6 Gd at 2.58 Å
O ×2; neighbours 4 Gd at 2.23–2.34 Å
Volume 69.8 Å³ per formula unit, formation energy -18.96 eV per formula unit
Same arrangement of atoms: Tb2O3, U2N3, Eu2O3, Sm2O3

GdO2
Space group Immm (No. 71), 12 atoms in the conventional cell
Cell: a = 3.498 Å, b = 4.260 Å, c = 11.251 Å
Gd ×4; neighbours 8 O at 2.25–2.55 Å
O ×4; neighbours 4 Gd at 2.25–2.29 Å
O ×4; neighbours 1 O at 1.52 Å, 4 Gd at 2.55 Å
Volume 41.9 Å³ per formula unit, formation energy -9.43 eV per formula unit